# Crystal structures (computed, ±0.05 eV/atom)

### MgNdCu4
Space group F-43m (No. 216), 24 atoms in the conventional cell
Cell: a = 7.271 Å
Nd ×4; neighbours 12 Cu at 3.02 Å, 4 Mg at 3.15 Å
Mg ×4; neighbours 12 Cu at 3.01 Å, 4 Nd at 3.15 Å
Cu ×16; neighbours 6 Cu at 2.53–2.61 Å, 3 Mg at 3.01 Å, 3 Nd at 3.02 Å
Volume 96.1 Å³ per formula unit, formation energy -0.189 eV/atom

---

### MgCu4Nd4O10
Space group Pm (No. 6), 19 atoms in the conventional cell
Cell: a = 7.300 Å, b = 3.815 Å, c = 9.020 Å, β = 93.39 °
Nd ×1; neighbours 7 O at 2.21–2.72 Å
Nd ×1; neighbours 5 O at 2.23–2.44 Å
Nd ×1; neighbours 7 O at 2.20–3.09 Å
Nd ×1; neighbours 9 O at 2.28–2.95 Å
Mg ×1; neighbours 5 O at 1.98–2.18 Å
Cu ×1; neighbours 5 O at 1.91–2.23 Å
Cu ×1; neighbours 3 O at 1.93–2.10 Å
Cu ×1; neighbours 4 O at 2.01–2.17 Å
Cu ×1; neighbours 4 O at 1.91–1.96 Å
O ×1; neighbours 2 Cu at 2.10–2.23 Å, 4 Nd at 2.35–2.84 Å
O ×1; neighbours 1 Cu at 1.95 Å, 4 Nd at 2.37–2.72 Å
O ×1; neighbours 1 Mg at 1.98 Å, 2 Nd at 2.20 Å
O ×1; neighbours 1 Cu at 1.94 Å, 2 Mg at 2.18 Å, 2 Nd at 2.95 Å
O ×1; neighbours 2 Cu at 1.98–2.15 Å, 4 Nd at 2.30–3.09 Å
O ×1; neighbours 2 Cu at 1.96–2.17 Å, 2 Nd at 2.28 Å
O ×1; neighbours 2 Cu at 1.91 Å, 1 Mg at 2.11 Å, 3 Nd at 2.46–2.59 Å
O ×1; neighbours 2 Cu at 1.93 Å, 1 Mg at 2.09 Å, 2 Nd at 2.28–2.61 Å
O ×1; neighbours 2 Cu at 1.91 Å, 3 Nd at 2.43–2.56 Å
O ×1; neighbours 2 Cu at 2.01 Å, 2 Nd at 2.23–2.28 Å
Volume 250.8 Å³ per formula unit, formation energy -2.366 eV/atom

---

### MgCuNd2O4
Space group Cm (No. 8), 16 atoms in the conventional cell
Cell: a = 18.558 Å, b = 3.439 Å, c = 3.440 Å, β = 100.47 °
Nd ×2; neighbours 7 O at 2.34–2.63 Å
Nd ×2; neighbours 7 O at 2.34–2.62 Å
Mg ×2; neighbours 4 O at 2.07 Å
Cu ×2; neighbours 4 O at 2.08 Å
O ×2; neighbours 5 Nd at 2.34–2.48 Å
O ×2; neighbours 5 Nd at 2.34–2.49 Å
O ×2; neighbours 2 Mg at 2.07 Å, 2 Cu at 2.08 Å, 2 Nd at 2.60–2.63 Å
O ×2; neighbours 2 Cu at 2.08 Å, 2 Mg at 2.08 Å, 2 Nd at 2.62 Å
Volume 107.9 Å³ per formula unit, formation energy -2.536 eV/atom

---

### MgCu4Nd2O8
Space group I-4 (No. 82), 30 atoms in the conventional cell
Cell: a = 5.679 Å, c = 11.494 Å
Nd ×2; neighbours 8 O at 2.44–2.55 Å
Nd ×2; neighbours 8 O at 2.47–2.59 Å
Mg ×2; neighbours 4 O at 2.01 Å
Cu ×8; neighbours 3 O at 1.84–1.91 Å
O ×8; neighbours 2 Cu at 1.85–1.91 Å, 2 Nd at 2.44–2.59 Å
O ×8; neighbours 1 Cu at 1.84 Å, 1 Mg at 2.01 Å, 2 Nd at 2.47–2.55 Å
Volume 185.4 Å³ per formula unit, formation energy -1.833 eV/atom

---

### Mg4NiCu
Space group P6_222 (No. 180), 18 atoms in the conventional cell
Cell: a = 5.201 Å, c = 13.374 Å
Mg ×6; neighbours 2 Ni at 2.66 Å, 2 Cu at 2.70 Å, 11 Mg at 2.91–3.41 Å
Mg ×6; neighbours 2 Ni at 2.69 Å, 2 Cu at 2.69 Å, 11 Mg at 2.95–3.41 Å
Cu ×3; neighbours 2 Ni at 2.60 Å, 8 Mg at 2.69 Å
Ni ×3; neighbours 2 Cu at 2.60 Å, 8 Mg at 2.66–2.69 Å
Volume 104.4 Å³ per formula unit, formation energy -0.124 eV/atom

---

### Mg6NiCu
Space group Pm (No. 6), 8 atoms in the conventional cell
Cell: a = 5.824 Å, b = 4.479 Å, c = 5.909 Å, β = 107.11 °
Mg ×1; neighbours 2 Ni at 2.66 Å, 2 Cu at 2.77–3.15 Å, 9 Mg at 2.90–3.38 Å
Mg ×1; neighbours 1 Cu at 2.66 Å, 9 Mg at 2.90–3.22 Å, 2 Ni at 3.01 Å
Mg ×1; neighbours 1 Cu at 2.73 Å, 2 Ni at 2.80 Å, 8 Mg at 2.92–3.31 Å
Mg ×1; neighbours 2 Cu at 2.70 Å, 2 Ni at 2.71–3.20 Å, 9 Mg at 2.97–3.38 Å
Mg ×1; neighbours 1 Ni at 2.63 Å, 9 Mg at 2.95–3.16 Å, 2 Cu at 3.06 Å
Mg ×1; neighbours 1 Ni at 2.71 Å, 2 Cu at 2.78 Å, 8 Mg at 3.00–3.29 Å
Cu ×1; neighbours 10 Mg at 2.66–3.15 Å
Ni ×1; neighbours 10 Mg at 2.63–3.20 Å
Volume 147.3 Å³ per formula unit, formation energy -0.027 eV/atom

# Polymorphs of LiMg14Cu (±10 kJ/mol)

A) P-6m2, 342.7 Å³ per formula unit, relative energy 2.2 kJ/mol
   Li: 12 Mg at 3.14 Å
   Mg: 10 to 12 Mg at 3.05–3.22 Å, 0 to 2 Cu at 3.00–3.14 Å, 0 to 2 Li at 3.14 Å
   Cu: 12 Mg at 3.00–3.14 Å
B) Amm2, 342.5 Å³ per formula unit, relative energy 0.0 kJ/mol
   Li: 10 Mg at 2.95–3.23 Å, 2 Cu at 3.17 Å
   Mg: 8 to 12 Mg at 3.01–3.25 Å, 0 to 2 Cu at 2.93–3.26 Å, 0 to 2 Li at 2.95–3.23 Å
   Cu: 10 Mg at 2.93–3.26 Å, 2 Li at 3.17 Å

# MgCu3T4O12 (Im-3), T = Ti, V, Cr, Mn, Co and Ni (±0.7 kcal/mol per atom)

compound,a (Å),volume per formula unit (Å³),energy of formation (kcal/mol)
MgCu3Ti4O12,7.330,196.9,-1141
MgCu3V4O12,7.216,187.9,-931
MgCu3Cr4O12,7.172,184.5,-788
MgCu3Mn4O12,7.141,182.1,-748
MgCu3Co4O12,7.024,173.3,-515
MgCu3Ni4O12,7.075,177.1,-452